## Crystal structure (calculated, ±3 kJ/mol per atom)

### Ca2CuNb2O8
Space group C2/c (No. 15), 52 atoms in the conventional cell
Cell: a = 18.821 Å, b = 6.752 Å, c = 5.374 Å, β = 93.21 °
Ca ×8 at 0.2051 0.6669 0.2463; neighbours 9 O at 2.27–3.15 Å
Nb ×8 at 0.3792 0.6388 0.2603; neighbours 6 O at 1.82–2.24 Å
Cu ×4 at 0.5000 0.2584 0.2500; neighbours 4 O at 1.89–1.98 Å
O ×8 at 0.4197 0.6293 0.9256; neighbours 1 Cu at 1.98 Å, 2 Nb at 1.99–2.14 Å, 1 Ca at 2.83 Å
O ×8 at 0.4404 0.7839 0.4596; neighbours 1 Nb at 1.82 Å, 1 Cu at 1.89 Å
O ×8 at 0.3102 0.5601 0.5174; neighbours 2 Nb at 2.02–2.24 Å, 4 Ca at 2.27–3.02 Å
O ×8 at 0.3133 0.1585 0.6750; neighbours 1 Nb at 1.89 Å, 4 Ca at 2.27–3.15 Å
Volume 170.5 Å³ per formula unit, formation energy -3407 kJ/mol